# Crystal structure (computed, machine-learned potential, ±0.03 eV/atom)

Ca2FeWO6
Space group P2_1/c (No. 14), 20 atoms in the conventional cell
Cell: a = 5.420 Å, b = 5.597 Å, c = 9.333 Å, β = 124.93 °
Ca ×4 at 0.7332 0.0580 0.7470; neighbours 8 O at 2.32–2.72 Å
Fe ×2 at 0.5000 0.0000 0.0000; neighbours 6 O at 2.05–2.13 Å
W ×2 at 0.0000 0.5000 0.0000; neighbours 6 O at 1.92 Å
O ×4 at 0.3332 0.8103 0.5466; neighbours 1 W at 1.92 Å, 1 Fe at 2.11 Å, 3 Ca at 2.34–2.66 Å
O ×4 at 0.8533 0.0279 0.2585; neighbours 1 W at 1.92 Å, 1 Fe at 2.05 Å, 2 Ca at 2.32–2.39 Å
O ×4 at 0.7640 0.7836 0.9491; neighbours 1 W at 1.92 Å, 1 Fe at 2.13 Å, 3 Ca at 2.36–2.72 Å
Volume 116.0 Å³ per formula unit, formation energy -2.683 eV/atom